Crystal structure (computed, from a machine-learned potential, ±0.05 eV per atom)

SmAuSn
Space group F-43m (No. 216), 12 atoms in the conventional cell
Cell: a = 6.706 Å
Sm ×4 at 0.2500 0.7500 0.2500; neighbours 4 Au at 2.90 Å, 6 Sn at 3.35 Å, 12 Sm at 4.74 Å
Sn ×4 at 0.2500 0.7500 0.7500; neighbours 4 Au at 2.90 Å, 6 Sm at 3.35 Å
Au ×4 at 0.5000 0.5000 0.5000; neighbours 4 Sn at 2.90 Å, 4 Sm at 2.90 Å
Volume 75.4 Å³ per formula unit, formation energy -2.71 eV per formula unit
Same arrangement of atoms: GdAuSn, ZrIrAs, YbPtBi, YNiSb